## Relaxed crystal structures (computed, machine-learned potential, ±0.05 eV/atom)

BaMg14CO16
Space group P1 (No. 1), 32 atoms in the conventional cell
Cell: a = 4.147 Å, b = 8.260 Å, c = 10.100 Å, α = 89.90 °, β = 89.96 °, γ = 90.00 °
Ba ×1 at 0.9973 0.0011 0.9495; neighbours 6 O at 2.39–3.31 Å
Mg ×1 at 0.9968 0.5006 0.9805; neighbours 5 O at 2.00–2.07 Å
Mg ×1 at 0.9974 0.9995 0.4794; neighbours 6 O at 1.95–2.16 Å
Mg ×1 at 0.4972 0.2679 0.0702; neighbours 5 O at 2.03–2.21 Å
Mg ×1 at 0.4972 0.7331 0.0700; neighbours 5 O at 2.03–2.21 Å
Mg ×1 at 0.4964 0.2510 0.4857; neighbours 6 O at 2.07–2.17 Å
Mg ×1 at 0.4964 0.7481 0.4859; neighbours 6 O at 2.07–2.17 Å
Mg ×1 at 0.4975 0.9995 0.6770; neighbours 5 O at 1.99–2.14 Å
Mg ×1 at 0.4975 0.4999 0.7755; neighbours 5 O at 2.07–2.16 Å
Mg ×1 at 0.4964 1.0000 0.2661; neighbours 6 O at 2.02–2.18 Å
Mg ×1 at 0.4888 0.5000 0.2914; neighbours 5 O at 1.97–2.14 Å
Mg ×1 at 0.9985 0.2784 0.6753; neighbours 5 O at 2.00–2.31 Å
Mg ×1 at 0.9984 0.7224 0.6760; neighbours 5 O at 2.01–2.29 Å
Mg ×1 at 0.9962 0.2412 0.2707; neighbours 6 O at 1.99–2.20 Å
Mg ×1 at 0.9963 0.7588 0.2706; neighbours 6 O at 1.99–2.20 Å
C ×1 at 0.9557 0.4997 0.4606; neighbours 2 O at 1.34–1.41 Å
O ×1 at 0.9973 0.9990 0.6933; neighbours 5 Mg at 2.08–2.31 Å, 1 Ba at 2.59 Å
O ×1 at 0.9969 0.4998 0.7764; neighbours 5 Mg at 2.06–2.10 Å
O ×1 at 0.9964 1.0000 0.2769; neighbours 5 Mg at 1.99–2.08 Å, 1 Ba at 3.31 Å
O ×1 at 0.9991 0.5000 0.3219; neighbours 1 C at 1.41 Å, 4 Mg at 2.05–2.20 Å
O ×1 at 0.4973 0.2571 0.6974; neighbours 5 Mg at 2.09–2.16 Å
O ×1 at 0.4973 0.7421 0.6973; neighbours 5 Mg at 2.09–2.15 Å
O ×1 at 0.4958 0.2634 0.2714; neighbours 6 Mg at 1.97–2.18 Å
O ×1 at 0.4959 0.7367 0.2712; neighbours 6 Mg at 1.97–2.18 Å
O ×1 at 0.4971 0.0006 0.0662; neighbours 3 Mg at 2.02–2.21 Å, 2 Ba at 2.39 Å
O ×1 at 0.4968 0.5005 0.9867; neighbours 5 Mg at 2.07–2.13 Å
O ×1 at 0.4977 0.9996 0.4797; neighbours 6 Mg at 1.99–2.16 Å
O ×1 at 0.6354 0.4997 0.4808; neighbours 1 C at 1.34 Å, 3 Mg at 2.01–2.13 Å
O ×1 at 0.9971 0.2834 0.0681; neighbours 4 Mg at 2.00–2.08 Å, 1 Ba at 2.62 Å
O ×1 at 0.9971 0.7178 0.0677; neighbours 4 Mg at 2.00–2.08 Å, 1 Ba at 2.62 Å
O ×1 at 0.9994 0.2351 0.4801; neighbours 5 Mg at 1.95–2.12 Å
O ×1 at 0.9995 0.7639 0.4802; neighbours 5 Mg at 1.95–2.12 Å
Volume 346.0 Å³ per formula unit, formation energy -2.723 eV/atom

---

Pr2FeRuSi2
Space group P-4m2 (No. 115), 6 atoms in the conventional cell
Cell: a = 4.150 Å, c = 6.805 Å
Pr ×2 at 0.0000 0.5000 0.3210; neighbours 2 Fe at 3.01 Å, 2 Ru at 3.01 Å, 6 Si at 3.10–3.43 Å, 8 Pr at 3.81–4.15 Å
Fe ×1 at 0.5000 0.5000 0.0000; neighbours 4 Si at 2.39 Å, 4 Ru at 2.93 Å, 4 Pr at 3.01 Å
Si ×2 at 0.0000 0.5000 0.8250; neighbours 2 Fe at 2.39 Å, 2 Ru at 2.39 Å, 6 Pr at 3.10–3.43 Å
Ru ×1 at 0.0000 0.0000 0.0000; neighbours 4 Si at 2.39 Å, 4 Fe at 2.93 Å, 4 Pr at 3.01 Å
Volume 117.2 Å³ per formula unit, formation energy -0.667 eV/atom
Same arrangement of atoms: Nd2FeRuSi2

---

Fe4Zn9
Space group I-43m (No. 217), 52 atoms in the conventional cell
Cell: a = 8.918 Å
Zn ×24 at 0.3025 0.3025 0.0541; neighbours 3 Fe at 2.57–2.62 Å, 7 Zn at 2.62–2.78 Å
Zn ×12 at 0.8560 0.5000 0.5000; neighbours 7 Zn at 2.57–2.78 Å, 4 Fe at 2.61–2.68 Å
Fe ×8 at 0.1014 0.1014 0.1014; neighbours 6 Fe at 2.46–2.56 Å, 6 Zn at 2.57–2.61 Å
Fe ×8 at 0.3386 0.3386 0.3386; neighbours 3 Fe at 2.46 Å, 9 Zn at 2.58–2.68 Å
Volume 177.3 Å³ per formula unit, formation energy -0.036 eV/atom


## Relaxed crystal structure (±3 kJ/mol per atom)

ReSe4Cl6
Space group P4_2/ncm (No. 138), 44 atoms in the conventional cell, origin choice 2
Cell: a = 10.614 Å, c = 10.249 Å
Re ×4 at 0.0000 0.5000 0.0000; neighbours 6 Cl at 2.33–2.36 Å
Se ×8 at 0.3922 0.8922 0.5000; neighbours 2 Se at 2.30 Å
Se ×8 at 0.9083 0.5917 0.4140; neighbours 2 Se at 2.30 Å
Cl ×16 at 0.6575 0.0636 0.8508; neighbours 1 Re at 2.36 Å
Cl ×8 at 0.6404 0.8596 0.0967; neighbours 1 Re at 2.33 Å
Volume 288.7 Å³ per formula unit, formation energy −497 kJ/mol